# Crystal structures (computed, ±0.05 eV per atom)

TiS2
Space group P2/c (No. 13), 6 atoms in the conventional cell
Cell: a = 5.691 Å, b = 3.384 Å, c = 5.877 Å, β = 90.13 °
Ti ×2 at 0.5000 0.2651 0.2500; neighbours 6 S at 2.37–2.46 Å
S ×4 at 0.7493 0.7461 0.0833; neighbours 3 Ti at 2.37–2.46 Å
Volume 56.6 Å³ per formula unit, formation energy -4.24 eV per formula unit

NaSbN2
Space group R-3m (No. 166), 12 atoms in the conventional cell
Cell: a = 3.157 Å, c = 17.154 Å
Na ×3 at 0.6667 0.3333 0.8333; neighbours 6 N at 2.52 Å
Sb ×3 at 0.0000 0.0000 0.0000; neighbours 6 N at 2.14 Å
N ×6 at 0.0000 0.0000 0.7319; neighbours 3 Sb at 2.14 Å, 3 Na at 2.52 Å
Volume 49.4 Å³ per formula unit, formation energy 0.27 eV per formula unit
Same arrangement of atoms: KInO2, NaCrS2, NaVS2, TlDyS2